## Solid-state reactions, energies at 0 K (computed)

Na2O + 5 Bi2O3 -> 2 NaBi5O8   -105 ± 40 kJ/mol
CoF3 + CdF2 -> CdCoF5   1 ± 5 kJ/mol
3 V2O5 + Tl2O -> 2 TlV3O8   -211 ± 40 kJ/mol
WO3 + Nd2O3 -> Nd2WO6   -163 ± 14 kJ/mol
Sb2O5 + 3 Dy2O3 -> 2 Dy3SbO7   -374 ± 40 kJ/mol
XeF6 + SbF3 -> XeSbF9   -371 ± 8 kJ/mol
Ag2O + 2 TeO3 -> Ag2Te2O7   -82 ± 30 kJ/mol
2 KI + PrI3 -> K2PrI5   -59 ± 6 kJ/mol
3 RbCl + BiCl3 -> Rb3BiCl6   41 ± 7 kJ/mol
5 Ga2O3 + 3 Tb2O3 -> 2 Tb3Ga5O12   -301 ± 60 kJ/mol

* * *

## Relaxed crystal structures (±3 kJ/mol per atom)

### NaYbO3
Space group P1 (No. 1), 5 atoms in the conventional cell
Cell: a = 4.183 Å, b = 4.185 Å, c = 4.493 Å, α = 79.13 °, β = 86.95 °, γ = 80.72 °
Na ×1; neighbours 6 O at 2.30–2.67 Å
Yb ×1; neighbours 6 O at 2.17–2.26 Å
O ×1; neighbours 2 Yb at 2.23–2.26 Å, 2 Na at 2.44–2.67 Å
O ×1; neighbours 2 Yb at 2.17–2.20 Å, 2 Na at 2.30–2.48 Å
O ×1; neighbours 2 Yb at 2.18 Å, 2 Na at 2.30–2.66 Å
Volume 76.2 Å³ per formula unit, formation energy -888 kJ/mol

---

### Na10Zn4O9
Space group C2 (No. 5), 92 atoms in the conventional cell
Cell: a = 13.448 Å, b = 10.725 Å, c = 8.578 Å, β = 105.90 °
Na ×2; neighbours 6 O at 2.54–2.86 Å
Na ×4; neighbours 5 O at 2.37–2.61 Å
Na ×4; neighbours 4 O at 2.25–2.68 Å
Na ×4; neighbours 4 O at 2.19–2.62 Å
Na ×2; neighbours 6 O at 2.43–2.77 Å
Na ×4; neighbours 4 O at 2.26–2.31 Å
Na ×4; neighbours 5 O at 2.28–3.00 Å
Na ×2; neighbours 6 O at 2.32–2.66 Å
Na ×4; neighbours 6 O at 2.30–2.86 Å
Na ×4; neighbours 6 O at 2.31–2.92 Å
Na ×4; neighbours 4 O at 2.24–2.58 Å
Na ×2; neighbours 4 O at 2.33–2.46 Å
Zn ×4; neighbours 4 O at 1.95–2.03 Å
Zn ×4; neighbours 4 O at 1.95–2.04 Å
Zn ×4; neighbours 4 O at 1.94–2.03 Å
Zn ×4; neighbours 3 O at 1.89–1.94 Å
O ×4; neighbours 2 Zn at 2.03 Å, 6 Na at 2.30–2.92 Å
O ×4; neighbours 2 Zn at 2.01–2.03 Å, 5 Na at 2.23–2.68 Å
O ×4; neighbours 1 Zn at 1.90 Å, 6 Na at 2.27–2.61 Å
O ×4; neighbours 2 Zn at 1.96–1.98 Å, 5 Na at 2.25–2.63 Å
O ×4; neighbours 2 Zn at 1.94 Å, 5 Na at 2.19–3.00 Å
O ×4; neighbours 2 Zn at 1.99 Å, 5 Na at 2.25–2.86 Å
O ×4; neighbours 1 Zn at 1.94 Å, 6 Na at 2.31–2.62 Å
O ×4; neighbours 1 Zn at 1.89 Å, 6 Na at 2.30–2.77 Å
O ×4; neighbours 2 Zn at 1.95–1.97 Å, 5 Na at 2.24–2.86 Å
Volume 297.5 Å³ per formula unit, formation energy -3599 kJ/mol

---

### NaZnO3
Space group Pm-3m (No. 221), 5 atoms in the conventional cell
Cell: a = 3.955 Å
Na ×1; neighbours 12 O at 2.80 Å
Zn ×1; neighbours 6 O at 1.98 Å
O ×3; neighbours 2 Zn at 1.98 Å, 4 Na at 2.80 Å
Volume 61.9 Å³ per formula unit, formation energy -242 kJ/mol
Same arrangement of atoms: LiBeO3, EuTcO3, LiCaF3, SrYbO3

---

### Na2ZnO2
Space group P2_1/c (No. 14), 20 atoms in the conventional cell
Cell: a = 7.708 Å, b = 5.941 Å, c = 5.670 Å, β = 94.73 °
Na ×4; neighbours 4 O at 2.33–2.43 Å
Na ×4; neighbours 5 O at 2.28–2.66 Å
Zn ×4; neighbours 4 O at 1.92–2.06 Å
O ×4; neighbours 1 Zn at 1.92 Å, 6 Na at 2.33–2.49 Å
O ×4; neighbours 3 Zn at 1.95–2.06 Å, 3 Na at 2.28–2.66 Å
Volume 64.7 Å³ per formula unit, formation energy -794 kJ/mol

---

### NaZnO3
Space group P1 (No. 1), 40 atoms in the conventional cell
Cell: a = 3.955 Å, b = 14.098 Å, c = 14.614 Å, α = 90.12 °, β = 90.00 °, γ = 90.01 °
Na ×1; neighbours 5 O at 2.22–2.97 Å
Na ×1; neighbours 4 O at 2.22–2.57 Å
Na ×1; neighbours 5 O at 2.22–3.01 Å
Na ×1; neighbours 5 O at 2.22–2.95 Å
Na ×1; neighbours 4 O at 2.22–2.60 Å
Na ×1; neighbours 5 O at 2.22–2.92 Å
Na ×1; neighbours 4 O at 2.22–2.60 Å
Na ×1; neighbours 4 O at 2.22–2.56 Å
Zn ×1; neighbours 4 O at 1.82–1.99 Å
Zn ×1; neighbours 4 O at 1.82–1.99 Å
Zn ×1; neighbours 4 O at 1.82–1.99 Å
Zn ×1; neighbours 4 O at 1.82–1.99 Å
Zn ×1; neighbours 4 O at 1.82–1.99 Å
Zn ×1; neighbours 4 O at 1.82–1.99 Å
Zn ×1; neighbours 4 O at 1.82–1.99 Å
Zn ×1; neighbours 4 O at 1.82–1.99 Å
O ×1; neighbours 3 Zn at 1.90–1.99 Å, 1 Na at 2.63 Å
O ×1; neighbours 3 Zn at 1.90–1.99 Å, 1 Na at 2.57 Å
O ×1; neighbours 3 Zn at 1.90–1.99 Å, 1 Na at 2.62 Å
O ×1; neighbours 3 Zn at 1.90–1.99 Å, 1 Na at 2.55 Å
O ×1; neighbours 3 Zn at 1.90–1.99 Å, 1 Na at 2.60 Å
O ×1; neighbours 3 Zn at 1.90–1.99 Å, 1 Na at 2.56 Å
O ×1; neighbours 3 Zn at 1.90–1.99 Å, 1 Na at 2.60 Å
O ×1; neighbours 3 Zn at 1.90–1.99 Å, 1 Na at 2.56 Å
O ×1; neighbours 1 Zn at 1.82 Å, 3 Na at 2.22 Å
O ×1; neighbours 1 Zn at 1.82 Å, 3 Na at 2.22 Å
O ×1; neighbours 1 Zn at 1.82 Å, 3 Na at 2.22–2.24 Å
O ×1; neighbours 1 Zn at 1.82 Å, 3 Na at 2.22 Å
O ×1; neighbours 1 Zn at 1.82 Å, 3 Na at 2.22 Å
O ×1; neighbours 1 Zn at 1.82 Å, 3 Na at 2.22 Å
O ×1; neighbours 1 Zn at 1.82 Å, 3 Na at 2.22 Å
O ×1; neighbours 1 Zn at 1.82 Å, 3 Na at 2.22 Å
O ×1; neighbours 1 O at 1.21 Å, 1 Na at 2.97 Å
O ×1; neighbours 1 O at 1.21 Å
O ×1; neighbours 1 O at 1.21 Å, 1 Na at 3.01 Å
O ×1; neighbours 1 O at 1.21 Å
O ×1; neighbours 1 O at 1.21 Å, 1 Na at 2.95 Å
O ×1; neighbours 1 O at 1.21 Å, 1 Na at 2.92 Å
O ×1; neighbours 1 O at 1.21 Å
O ×1; neighbours 1 O at 1.21 Å
Volume 101.8 Å³ per formula unit, formation energy -400 kJ/mol

---

### Na2Zn2O3
Space group P2_1/c (No. 14), 14 atoms in the conventional cell
Cell: a = 5.800 Å, b = 5.886 Å, c = 5.904 Å, β = 118.12 °
Na ×4; neighbours 4 O at 2.31–2.60 Å
Zn ×4; neighbours 4 O at 1.94–2.04 Å
O ×2; neighbours 2 Zn at 1.94 Å, 4 Na at 2.32–2.34 Å
O ×4; neighbours 3 Zn at 1.94–2.04 Å, 2 Na at 2.31–2.60 Å
Volume 88.9 Å³ per formula unit, formation energy -1150 kJ/mol

* * *

## Mixtures of solids and their lowest-energy products at 0 K

Na2O + Gd2O3 = 2 NaGdO2   -0.89 ± 0.13 eV
GdCl3 + HoCl3: no products of lower energy found

* * *

## Average Li voltages between lowest structures, 0 K (±0.15 V)

| composition without Li | step | Li per unit of it | voltage against Li metal (V) |
| --- | --- | --- | --- |
| Na2AlTi3P6O24 | Na2LiAlTi3P6O24 to Na2Li4AlTi3P6O24 | 1 to 4 | 2.26 |
| Na2CuP2O7 | Na2CuP2O7 to Na2LiCuP2O7 | 0 to 1 | 2.57 |
| Na2CuP4O12 | Na2CuP4O12 to Na2LiCuP4O12 | 0 to 1 | 2.51 |
| Na2FeCPO7 | Na2FeCPO7 to Na2LiFeCPO7 | 0 to 1 | 2.83 |
| Na2FeO4 | Na2FeO4 to Na2Li3FeO4 | 0 to 3 | 3.16 |
| Na2FeTi3P6O24 | Na2FeTi3P6O24 to Na2Li5FeTi3P6O24 | 0 to 5 | 3.10 |